Crystal structures (calculated, from a machine-learned potential, ±0.05 eV per atom)

### CoV5O12
Space group P1 (No. 1), 18 atoms in the conventional cell
Cell: a = 5.719 Å, b = 6.645 Å, c = 6.711 Å, α = 83.87 °, β = 75.21 °, γ = 74.36 °
V ×1 at 0.7541 0.6096 0.7952
V ×1 at 0.2548 0.7989 0.6064
V ×1 at 0.7419 0.2072 0.3864
V ×1 at 0.2349 0.3911 0.2060
V ×1 at 0.2569 0.9177 0.0824
Co ×1 at 0.7602 0.0843 0.9138
O ×1 at 0.6282 0.8173 0.9593
O ×1 at 0.7690 0.3798 0.9255
O ×1 at 0.1480 0.9602 0.8201
O ×1 at 0.5587 0.6347 0.6302
O ×1 at 0.7455 0.0887 0.6131
O ×1 at 0.0486 0.6239 0.6548
O ×1 at 0.9334 0.3855 0.3451
O ×1 at 0.2907 0.9026 0.3588
O ×1 at 0.4319 0.3399 0.3787
O ×1 at 0.8717 0.0330 0.1967
O ×1 at 0.2257 0.6271 0.0944
O ×1 at 0.3455 0.1985 0.0330
Volume 237.3 Å³ per formula unit, formation energy -40.34 eV per formula unit

### Ca11GaSb9
Space group Iba2 (No. 45), 84 atoms in the conventional cell
Cell: a = 11.770 Å, b = 12.410 Å, c = 16.643 Å
Ca ×8 at 0.0711 0.2770 0.0142
Ca ×8 at 0.5903 0.7737 0.8322
Ca ×8 at 0.3156 0.0527 0.0448
Ca ×8 at 0.3406 0.3276 0.1738
Ca ×4 at 0.5000 0.5000 0.4962
Ca ×8 at 0.8160 0.5590 0.8022
Ga ×4 at 0.5000 0.5000 0.7798
Sb ×8 at 0.3559 0.3635 0.3615
Sb ×8 at 0.0352 0.3909 0.1759
Sb ×8 at 0.6304 0.6132 0.6712
Sb ×4 at 0.0000 0.5000 0.4222
Sb ×8 at 0.6778 0.6777 0.9908
Volume 607.7 Å³ per formula unit, formation energy -23.01 eV per formula unit

### DyLuRh2
Space group Fm-3m (No. 225), 16 atoms in the conventional cell
Cell: a = 6.708 Å
Dy ×4 at 0.5000 0.0000 0.0000
Lu ×4 at 0.5000 0.0000 0.5000
Rh ×8 at 0.7500 0.7500 0.2500
Volume 75.5 Å³ per formula unit, formation energy -3.67 eV per formula unit

### Nd6S3O2F8
Space group Pm (No. 6), 38 atoms in the conventional cell
Cell: a = 13.377 Å, b = 3.827 Å, c = 13.475 Å, β = 119.75 °
Nd ×1 at 0.7172 0.5000 0.7725
Nd ×1 at 0.2253 0.5000 0.9443
Nd ×1 at 0.0516 0.5000 0.2884
Nd ×1 at 0.2916 0.0000 0.2389
Nd ×1 at 0.7621 0.0000 0.0537
Nd ×1 at 0.9439 0.0000 0.7066
Nd ×1 at 0.4725 0.5000 0.8615
Nd ×1 at 0.1308 0.5000 0.6044
Nd ×1 at 0.3865 0.5000 0.5245
Nd ×1 at 0.5368 0.0000 0.1396
Nd ×1 at 0.8729 0.0000 0.3972
Nd ×1 at 0.6070 0.0000 0.4641
S ×1 at 0.8019 0.5000 0.5277
S ×1 at 0.4762 0.5000 0.2778
S ×1 at 0.7182 0.5000 0.1908
S ×1 at 0.1940 0.0000 0.4709
S ×1 at 0.5308 0.0000 0.7187
S ×1 at 0.2810 0.0000 0.8147
O ×1 at 0.9802 0.5000 0.4129
O ×1 at 0.4197 0.0000 0.4359
O ×1 at 0.5616 0.0000 0.9791
O ×1 at 0.0202 0.0000 0.5885
F ×1 at 0.3329 0.5000 0.6672
F ×1 at 0.6710 0.0000 0.3331
F ×1 at 0.9021 0.5000 0.7964
F ×1 at 0.2061 0.5000 0.1087
F ×1 at 0.8906 0.5000 0.0956
F ×1 at 0.0985 0.0000 0.2043
F ×1 at 0.7993 0.0000 0.8950
F ×1 at 0.1020 0.0000 0.9041
F ×1 at 0.6798 0.5000 0.9274
F ×1 at 0.0696 0.5000 0.7528
F ×1 at 0.2500 0.5000 0.3198
F ×1 at 0.3231 0.0000 0.0705
F ×1 at 0.9267 0.0000 0.2462
F ×1 at 0.7445 0.0000 0.6769
F ×1 at 0.5885 0.5000 0.5659
F ×1 at 0.4332 0.5000 0.0234
Volume 299.5 Å³ per formula unit, formation energy -72.57 eV per formula unit

### Mg14ZnSi
Space group Amm2 (No. 38), 32 atoms in the conventional cell
Cell: a = 9.988 Å, b = 6.378 Å, c = 10.747 Å
Mg ×2 at 0.5000 0.5000 0.8360
Mg ×2 at 0.5000 0.0000 0.8356
Mg ×4 at 0.0000 0.2513 0.5978
Mg ×4 at 0.5000 0.2495 0.5816
Mg ×8 at 0.2286 0.2504 0.4117
Mg ×4 at 0.2486 0.5000 0.6660
Mg ×4 at 0.2469 0.0000 0.6656
Zn ×2 at 0.0000 0.5000 0.8312
Si ×2 at 0.0000 0.0000 0.8290
Volume 342.3 Å³ per formula unit, formation energy 0.49 eV per formula unit

### Cu3Zr2O16F14
Space group P1 (No. 1), 70 atoms in the conventional cell
Cell: a = 8.415 Å, b = 8.464 Å, c = 16.999 Å, α = 84.77 °, β = 83.41 °, γ = 65.33 °
Zr: neighbours 7 F at 1.89–2.29 Å
Cu: neighbours 0 to 1 O at 1.83–2.44 Å, 2 to 4 F at 1.87–2.33 Å
O: neighbours 0 to 2 O at 1.21–1.31 Å, 0 to 1 F at 1.44 Å, 0 to 1 Cu at 1.83–2.44 Å
F: neighbours 0 to 2 Zr at 1.89–2.29 Å, 0 to 2 Cu at 1.87–2.33 Å, 0 to 1 O at 1.44 Å
Volume 545.9 Å³ per formula unit, formation energy -47.17 eV per formula unit

### ReO2
Space group Pbcn (No. 60), 12 atoms in the conventional cell
Cell: a = 4.781 Å, b = 5.642 Å, c = 4.574 Å
Re ×4 at 0.5000 0.6069 0.2500
O ×8 at 0.2412 0.6395 0.5903
Volume 30.8 Å³ per formula unit, formation energy -4.63 eV per formula unit

### CoMo12Se16
Space group P1 (No. 1), 29 atoms in the conventional cell
Cell: a = 9.152 Å, b = 9.303 Å, c = 9.316 Å, α = 62.78 °, β = 62.42 °, γ = 62.60 °
Co ×1 at 0.7017 0.1559 0.7941
Mo ×1 at 0.8697 0.6733 0.5445
Mo ×1 at 0.6794 0.5540 0.8653
Mo ×1 at 0.9540 0.6357 0.8109
Mo ×1 at 0.5496 0.8636 0.6789
Mo ×1 at 0.8255 0.9460 0.6271
Mo ×1 at 0.6288 0.8315 0.9518
Mo ×1 at 0.3648 0.1816 0.0526
Mo ×1 at 0.1794 0.0456 0.3670
Mo ×1 at 0.4554 0.1304 0.3230
Mo ×1 at 0.0433 0.3698 0.1792
Mo ×1 at 0.3192 0.4564 0.1336
Mo ×1 at 0.1357 0.3176 0.4481
Se ×1 at 0.8746 0.2448 0.4986
Se ×1 at 0.0003 0.3814 0.7412
Se ×1 at 0.6064 0.6044 0.6081
Se ×1 at 0.7552 0.9863 0.3791
Se ×1 at 0.7485 0.5176 0.1152
Se ×1 at 0.3784 0.7484 0.9964
Se ×1 at 0.9003 0.8847 0.8996
Se ×1 at 0.4814 0.1216 0.7606
Se ×1 at 0.4976 0.8824 0.2481
Se ×1 at 0.0956 0.1117 0.1158
Se ×1 at 0.6272 0.2576 0.0155
Se ×1 at 0.2433 0.4950 0.8859
Se ×1 at 0.2550 0.0024 0.6162
Se ×1 at 0.4035 0.3903 0.3850
Se ×1 at 0.0017 0.6171 0.2536
Se ×1 at 0.1250 0.7505 0.4976
Volume 593.4 Å³ per formula unit, formation energy -15.84 eV per formula unit

NaNi2H3S2O10
Space group P1 (No. 1), 18 atoms in the conventional cell
Cell: a = 5.400 Å, b = 5.852 Å, c = 7.439 Å, α = 107.47 °, β = 109.69 °, γ = 95.45 °
Na ×1 at 0.5075 0.5022 0.9922; neighbours 6 O at 2.32–2.48 Å
Ni ×1 at 0.4435 0.9861 0.4886; neighbours 5 O at 1.97–2.10 Å
Ni ×1 at 0.5250 0.4714 0.4722; neighbours 5 O at 1.91–2.16 Å
H ×1 at 0.2522 0.1013 0.1404; neighbours 1 O at 0.99 Å
H ×1 at 0.2037 0.5829 0.2225; neighbours 1 O at 0.97 Å
H ×1 at 0.7699 0.8445 0.8314; neighbours 1 O at 1.02 Å
S ×1 at 0.8870 0.1198 0.2249; neighbours 3 O at 1.46–1.81 Å
S ×1 at 0.1050 0.8713 0.7413; neighbours 4 O at 1.43–1.63 Å
O ×1 at 0.7469 0.2616 0.5744; neighbours 1 O at 1.51 Å, 2 Ni at 1.94–1.97 Å
O ×1 at 0.3948 0.6522 0.2982; neighbours 1 H at 0.97 Å, 2 Ni at 1.91–1.97 Å, 1 Na at 2.48 Å
O ×1 at 0.2427 0.1416 0.2767; neighbours 1 H at 0.99 Å, 1 S at 1.81 Å, 2 Ni at 2.09 Å
O ×1 at 0.2128 0.1107 0.9019; neighbours 1 S at 1.45 Å, 1 Na at 2.43 Å
O ×1 at 0.8444 0.3302 0.1600; neighbours 1 S at 1.46 Å, 1 Na at 2.34 Å
O ×1 at 0.2017 0.6772 0.8035; neighbours 1 S at 1.43 Å, 1 Na at 2.32 Å
O ×1 at 0.7821 0.8846 0.0480; neighbours 1 S at 1.49 Å, 1 Na at 2.40 Å
O ×1 at 0.7834 0.8178 0.6931; neighbours 1 H at 1.02 Å, 1 S at 1.63 Å, 1 Ni at 2.16 Å
O ×1 at 0.5584 0.3281 0.6827; neighbours 1 O at 1.51 Å, 2 Ni at 1.95–1.97 Å, 1 Na at 2.34 Å
O ×1 at 0.1090 0.8654 0.5460; neighbours 1 S at 1.45 Å, 1 Ni at 2.10 Å
Volume 206.0 Å³ per formula unit, formation energy -21.34 eV per formula unit

Rb2LiFeC6N6
Space group P2_1/c (No. 14), 32 atoms in the conventional cell
Cell: a = 7.106 Å, b = 7.358 Å, c = 12.336 Å, β = 124.47 °
Rb ×4 at 0.2285 0.5668 0.2472; neighbours 8 N at 3.01–3.72 Å
Li ×2 at 0.0000 0.0000 0.0000; neighbours 6 N at 2.19–2.26 Å
Fe ×2 at 0.5000 0.5000 0.0000; neighbours 6 C at 1.92 Å
C ×4 at 0.2511 0.8547 0.4729; neighbours 1 N at 1.17 Å, 1 Fe at 1.93 Å
C ×4 at 0.3172 0.2858 0.9647; neighbours 1 N at 1.17 Å, 1 Fe at 1.93 Å
C ×4 at 0.6217 0.0077 0.6845; neighbours 1 N at 1.17 Å, 1 Fe at 1.92 Å
N ×4 at 0.3002 0.9834 0.2032; neighbours 1 C at 1.17 Å, 1 Li at 2.19 Å, 2 Rb at 3.11–3.20 Å
N ×4 at 0.2042 0.1578 0.9430; neighbours 1 C at 1.17 Å, 1 Li at 2.26 Å, 3 Rb at 3.01–3.72 Å
N ×4 at 0.8983 0.2358 0.5442; neighbours 1 C at 1.17 Å, 1 Li at 2.25 Å, 3 Rb at 3.18–3.49 Å
Volume 265.9 Å³ per formula unit, formation energy -2.64 eV per formula unit

Tm4Pt9Al24
Space group P-1 (No. 2), 37 atoms in the conventional cell
Cell: a = 7.447 Å, b = 7.448 Å, c = 13.010 Å, α = 79.05 °, β = 84.53 °, γ = 60.12 °
Tm ×2 at 0.8320 0.5631 0.8074; neighbours 11 Al at 3.03–3.18 Å, 6 Pt at 3.25–3.50 Å, 3 Tm at 4.27–4.32 Å
Tm ×2 at 0.5005 0.2325 0.8073; neighbours 11 Al at 3.03–3.18 Å, 6 Pt at 3.25–3.50 Å, 3 Tm at 4.27–4.32 Å
Al ×2 at 0.1663 0.5172 0.9443; neighbours 3 Pt at 2.52–2.59 Å, 5 Al at 2.73–2.86 Å, 3 Tm at 3.03–3.17 Å
Al ×2 at 0.1674 0.9793 0.5612; neighbours 4 Pt at 2.54–2.74 Å, 6 Al at 2.81–2.94 Å
Al ×2 at 0.8334 0.6470 0.5585; neighbours 4 Pt at 2.53–2.66 Å, 6 Al at 2.88–2.92 Å, 1 Tm at 3.18 Å
Al ×2 at 0.8343 0.3832 0.3298; neighbours 3 Pt at 2.50–2.53 Å, 5 Al at 2.81–2.89 Å, 2 Tm at 3.06 Å
Al ×2 at 0.4941 0.9439 0.6703; neighbours 3 Pt at 2.50–2.53 Å, 5 Al at 2.81–2.89 Å, 2 Tm at 3.06 Å
Al ×2 at 0.8395 0.2705 0.6692; neighbours 3 Pt at 2.50–2.52 Å, 5 Al at 2.81–2.88 Å, 2 Tm at 3.05 Å
Al ×2 at 0.5015 0.8521 0.9443; neighbours 3 Pt at 2.52–2.59 Å, 5 Al at 2.72–2.86 Å, 3 Tm at 3.03–3.17 Å
Al ×2 at 0.8315 0.1842 0.9523; neighbours 3 Pt at 2.55–2.62 Å, 5 Al at 2.77–2.82 Å, 2 Tm at 3.08 Å
Al ×2 at 0.5005 0.6858 0.4415; neighbours 4 Pt at 2.53–2.66 Å, 6 Al at 2.88–2.92 Å, 1 Tm at 3.18 Å
Al ×2 at 0.8359 0.8974 0.1829; neighbours 2 Pt at 2.48–2.54 Å, 6 Al at 2.66–2.86 Å, 2 Tm at 3.06–3.09 Å
Al ×2 at 0.3703 0.6909 0.8159; neighbours 2 Pt at 2.48–2.54 Å, 6 Al at 2.66–2.83 Å, 2 Tm at 3.07 Å
Al ×2 at 0.9575 0.8969 0.8166; neighbours 2 Pt at 2.49–2.54 Å, 6 Al at 2.66–2.85 Å, 2 Tm at 3.05–3.09 Å
Pt ×2 at 0.5086 0.6117 0.6394; neighbours 8 Al at 2.48–2.74 Å, 2 Tm at 3.25 Å
Pt ×2 at 0.8285 0.8286 0.9999; neighbours 8 Al at 2.52–2.62 Å, 4 Tm at 3.46–3.50 Å
Pt ×2 at 0.8331 0.7046 0.3606; neighbours 8 Al at 2.48–2.73 Å, 2 Tm at 3.26 Å
Pt ×2 at 0.8251 0.9539 0.6379; neighbours 8 Al at 2.49–2.73 Å, 2 Tm at 3.28 Å
Pt ×1 at 0.5000 0.5000 0.0000; neighbours 8 Al at 2.54–2.59 Å, 4 Tm at 3.48 Å
Volume 614.3 Å³ per formula unit, formation energy -34.33 eV per formula unit

Li2CrFeO4
Space group C2 (No. 5), 48 atoms in the conventional cell
Cell: a = 9.713 Å, b = 8.737 Å, c = 5.045 Å, β = 99.94 °
Li ×4 at 0.2507 0.0825 0.2501; neighbours 6 O at 2.10–2.15 Å
Li ×4 at 0.7507 0.2491 0.2501; neighbours 6 O at 2.10–2.15 Å
Li ×4 at 0.2501 0.9183 0.7479; neighbours 6 O at 2.10–2.15 Å
Cr ×2 at 0.5000 0.0828 0.0000; neighbours 6 O at 1.99 Å
Cr ×2 at 0.5000 0.9166 0.5000; neighbours 6 O at 1.99 Å
Cr ×2 at 0.5000 0.5839 0.5000; neighbours 6 O at 1.99 Å
Fe ×2 at 0.5000 0.7505 0.0000; neighbours 6 O at 2.02 Å
Fe ×2 at 0.5000 0.4166 0.0000; neighbours 6 O at 2.02 Å
Fe ×2 at 0.5000 0.2496 0.5000; neighbours 6 O at 2.02 Å
O ×4 at 0.1146 0.0835 0.8675; neighbours 1 Cr at 1.99 Å, 2 Fe at 2.02 Å, 3 Li at 2.10–2.14 Å
O ×4 at 0.3865 0.9187 0.1311; neighbours 2 Cr at 1.99 Å, 1 Fe at 2.02 Å, 3 Li at 2.10–2.15 Å
O ×4 at 0.6149 0.2477 0.8739; neighbours 1 Cr at 1.99 Å, 2 Fe at 2.02 Å, 3 Li at 2.11–2.15 Å
O ×4 at 0.1148 0.9188 0.3737; neighbours 1 Cr at 1.99 Å, 2 Fe at 2.02 Å, 3 Li at 2.11–2.15 Å
O ×4 at 0.6137 0.7502 0.3751; neighbours 2 Cr at 1.99 Å, 1 Fe at 2.02 Å, 3 Li at 2.11–2.15 Å
O ×4 at 0.3866 0.0811 0.6313; neighbours 2 Cr at 1.99 Å, 1 Fe at 2.02 Å, 3 Li at 2.10–2.14 Å
Volume 70.3 Å³ per formula unit, formation energy -17.48 eV per formula unit

KSmHP3O10
Space group P-1 (No. 2), 32 atoms in the conventional cell
Cell: a = 6.934 Å, b = 7.675 Å, c = 8.530 Å, α = 73.09 °, β = 73.30 °, γ = 82.47 °
K ×2 at 0.7916 0.2854 0.4616; neighbours 10 O at 2.67–3.38 Å
Sm ×2 at 0.7754 0.3706 0.9876; neighbours 8 O at 2.34–2.57 Å
P ×2 at 0.6698 0.6924 0.1586; neighbours 4 O at 1.49–1.62 Å
P ×2 at 0.8546 0.9630 0.8589; neighbours 4 O at 1.48–1.59 Å
P ×2 at 0.6717 0.7740 0.6832; neighbours 4 O at 1.49–1.61 Å
H ×2 at 0.6876 0.8101 0.4191; neighbours 1 O at 1.00 Å
O ×2 at 0.5808 0.6996 0.3373; neighbours 1 P at 1.49 Å, 2 K at 2.67–3.33 Å
O ×2 at 0.5363 0.6322 0.0721; neighbours 1 P at 1.52 Å, 2 Sm at 2.36–2.57 Å
O ×2 at 0.8646 0.5720 0.1304; neighbours 1 P at 1.53 Å, 2 Sm at 2.45 Å, 1 K at 2.99 Å
O ×2 at 0.7231 0.8993 0.0498; neighbours 2 P at 1.59–1.62 Å
O ×2 at 0.9576 0.1548 0.1659; neighbours 1 P at 1.48 Å, 1 Sm at 2.40 Å, 1 K at 2.86 Å
O ×2 at 0.8690 0.1637 0.8206; neighbours 1 P at 1.49 Å, 1 Sm at 2.34 Å, 1 K at 3.11 Å
O ×2 at 0.7172 0.9383 0.7475; neighbours 2 P at 1.59–1.61 Å, 1 K at 3.03 Å
O ×2 at 0.5498 0.2509 0.2585; neighbours 1 P at 1.49 Å, 1 Sm at 2.39 Å, 1 K at 2.82 Å
O ×2 at 0.8071 0.6109 0.7347; neighbours 1 P at 1.50 Å, 1 Sm at 2.37 Å, 1 K at 2.88 Å
O ×2 at 0.7433 0.8653 0.4888; neighbours 1 H at 1.00 Å, 1 P at 1.56 Å, 2 K at 3.22–3.38 Å
Volume 207.7 Å³ per formula unit, formation energy -43.47 eV per formula unit

RbMg6B
Space group P1 (No. 1), 8 atoms in the conventional cell
Cell: a = 3.288 Å, b = 6.764 Å, c = 9.279 Å, α = 76.79 °, β = 89.81 °, γ = 89.79 °
Rb ×1 at 0.5043 0.2394 0.5728; neighbours 2 Rb at 3.29 Å, 14 Mg at 3.54–4.23 Å
Mg ×1 at 0.5003 0.1224 0.2198; neighbours 9 Mg at 3.04–3.29 Å, 1 Rb at 3.54 Å
Mg ×1 at 0.4969 0.8754 0.9726; neighbours 1 B at 2.43 Å, 9 Mg at 3.05–3.29 Å, 1 Rb at 3.96 Å
Mg ×1 at 0.9995 0.2641 0.9391; neighbours 2 B at 2.43 Å, 8 Mg at 2.90–3.29 Å, 2 Rb at 3.81 Å
Mg ×1 at 0.9998 0.6791 0.7645; neighbours 2 B at 2.49 Å, 6 Mg at 2.90–3.29 Å, 4 Rb at 4.13–4.15 Å
Mg ×1 at 0.9963 0.5266 0.1591; neighbours 2 B at 2.49 Å, 8 Mg at 3.00–3.29 Å, 2 Rb at 4.21–4.23 Å
Mg ×1 at 0.0043 0.7715 0.4135; neighbours 6 Mg at 3.10–3.29 Å, 4 Rb at 3.92–4.13 Å
B ×1 at 0.4986 0.5215 0.9584; neighbours 7 Mg at 2.43–2.49 Å
Volume 200.9 Å³ per formula unit, formation energy 2.27 eV per formula unit